Mixtures of solids and their lowest-energy products at 0 K (computed, machine-learned potential)

La2S3 + CdS: no products of lower energy found
MoF6 + ZnF2: no products of lower energy found
OsBr4 + Tc -> Os + TcBr4   -149 ± 11 kJ/mol
MgTe + Tm2Te3: no products of lower energy found
PdCl2 + 2 Hg2Cl2 -> 3 HgCl2 + PdHg   -54 ± 8 kJ/mol
PtTe + 2 Cs -> Pt + Cs2Te   -295 ± 15 kJ/mol
TcF4 + SrF2: no products of lower energy found
MoTe2 + 2 Ba -> Mo + 2 BaTe   -712 ± 18 kJ/mol
Sb2S3 + HgS: no products of lower energy found
BaO + CaO: no products of lower energy found

Bi2Se3 + EuSe: no products of lower energy found

HfSe2 + SnSe2: no products of lower energy found

15 PtTe + Lu2Te3 ⟶ 2 LuPt3 + 9 PtTe2
Formation energies (kJ/mol): PtTe −59.3; Lu2Te3 −761.1; LuPt3 −407.3; PtTe2 −114.0.
ΔE = 2×(−407.3) + 9×(−114.0) − 15×(−59.3) − 1×(−761.1) ≈ −190 ± 100 kJ/mol

Zn3N2 + CrN: no products of lower energy found

2 DyBr3 + 3 Ca ⟶ 2 Dy + 3 CaBr2
Formation energies (kJ/mol): DyBr3 −787; Ca 0; Dy 0; CaBr2 −672.
ΔE = 2×(0) + 3×(−672) − 2×(−787) − 3×(0) = −442 ± 20 kJ/mol

Mg3N2 + 3 Be ⟶ 3 Mg + Be3N2
Formation energies (kJ/mol): Mg3N2 −438; Be 0; Mg 0; Be3N2 −601.
ΔE = 3×(0) + 1×(−601) − 1×(−438) − 3×(0) = −163 ± 60 kJ/mol

Ga2O3 + ReO2: no products of lower energy found

AlI3 + 3 Cs ⟶ Al + 3 CsI
Formation energies (kJ/mol): AlI3 −302.9; Cs 0.0; Al 0.0; CsI −348.2.
ΔE = 1×(0.0) + 3×(−348.2) − 1×(−302.9) − 3×(0.0) ≈ −742 ± 13 kJ/mol